Crystal structures (calculated, ±0.05 eV per atom)

### LiNiP4O12
Space group P-1 (No. 2), 36 atoms in the conventional cell
Cell: a = 7.125 Å, b = 7.872 Å, c = 9.100 Å, α = 115.37 °, β = 90.57 °, γ = 115.57 °
Li ×2 at 0.6668 0.9441 0.7296; neighbours 5 O at 1.92–2.23 Å
Ni ×2 at 0.1063 0.9617 0.7260; neighbours 6 O at 1.83–2.06 Å
P ×2 at 0.0294 0.7337 0.3558; neighbours 4 O at 1.49–1.56 Å
P ×2 at 0.7350 0.2735 0.1152; neighbours 4 O at 1.46–1.60 Å
P ×2 at 0.4584 0.7275 0.3611; neighbours 4 O at 1.46–1.60 Å
P ×2 at 0.3092 0.2721 0.1082; neighbours 4 O at 1.47–1.58 Å
O ×2 at 0.8386 0.5284 0.2126; neighbours 2 P at 1.56–1.59 Å
O ×2 at 0.2235 0.2064 0.9303; neighbours 1 P at 1.50 Å, 1 Ni at 1.84 Å
O ×2 at 0.2263 0.7012 0.3151; neighbours 2 P at 1.55–1.60 Å
O ×2 at 0.6188 0.9175 0.3484; neighbours 1 P at 1.49 Å, 1 Ni at 2.04 Å
O ×2 at 0.7923 0.1989 0.2247; neighbours 1 P at 1.48 Å, 1 Ni at 1.89 Å
O ×2 at 0.4912 0.2120 0.1189; neighbours 2 P at 1.58–1.60 Å, 1 Li at 2.23 Å
O ×2 at 0.9814 0.7289 0.5158; neighbours 1 P at 1.51 Å, 1 Ni at 1.83 Å
O ×2 at 0.4314 0.5228 0.1944; neighbours 2 P at 1.56–1.60 Å
O ×2 at 0.4889 0.7126 0.5134; neighbours 1 P at 1.46 Å, 1 Li at 1.92 Å
O ×2 at 0.2355 0.7946 0.0555; neighbours 1 P at 1.46 Å, 1 Li at 1.96 Å
O ×2 at 0.9459 0.0773 0.6609; neighbours 1 P at 1.49 Å, 1 Ni at 1.96 Å, 1 Li at 2.06 Å
O ×2 at 0.1649 0.1836 0.2018; neighbours 1 P at 1.47 Å, 1 Ni at 2.06 Å, 1 Li at 2.10 Å
Volume 202.0 Å³ per formula unit, formation energy -39.38 eV per formula unit

### Ba2Si5N8
Space group Pmn2_1 (No. 31), 30 atoms in the conventional cell
Cell: a = 5.764 Å, b = 6.944 Å, c = 9.351 Å
Ba ×2 at 0.5000 0.1220 0.1322; neighbours 10 N at 2.67–3.31 Å
Ba ×2 at 0.5000 0.1456 0.4999; neighbours 10 N at 2.70–3.40 Å
Si ×2 at 0.5000 0.6005 0.6035; neighbours 4 N at 1.66–1.79 Å
Si ×2 at 0.5000 0.5808 0.0394; neighbours 4 N at 1.67–1.79 Å
Si ×2 at 0.5000 0.9480 0.8225; neighbours 4 N at 1.71–1.72 Å
Si ×4 at 0.7510 0.3361 0.8208; neighbours 4 N at 1.68–1.79 Å
N ×2 at 0.5000 0.5796 0.2297; neighbours 3 Si at 1.77 Å, 1 Ba at 3.31 Å
N ×2 at 0.5000 0.8252 0.6643; neighbours 2 Si at 1.66–1.71 Å, 3 Ba at 2.70–2.92 Å
N ×2 at 0.5000 0.4233 0.7352; neighbours 3 Si at 1.74–1.76 Å, 1 Ba at 2.93 Å
N ×4 at 0.7469 0.5538 0.4933; neighbours 3 Si at 1.79 Å, 2 Ba at 2.98–3.17 Å
N ×4 at 0.7398 0.0944 0.8300; neighbours 2 Si at 1.68–1.72 Å, 4 Ba at 2.75–3.40 Å
N ×2 at 0.0000 0.1972 0.4721; neighbours 2 Si at 1.67–1.72 Å, 3 Ba at 2.67–2.92 Å
Volume 187.1 Å³ per formula unit, formation energy -20.04 eV per formula unit

### CsMgBO3
Space group P2_1/c (No. 14), 96 atoms in the conventional cell
Cell: a = 20.173 Å, b = 4.848 Å, c = 16.679 Å, β = 114.42 °
Cs ×4 at 0.7721 0.7384 0.6416; neighbours 12 O at 3.13–3.59 Å
Cs ×4 at 0.9421 0.7208 0.9003; neighbours 9 O at 3.00–3.72 Å
Cs ×4 at 0.5579 0.7237 0.4584; neighbours 9 O at 2.98–3.72 Å
Cs ×4 at 0.7278 0.7551 0.8696; neighbours 12 O at 3.11–3.59 Å
Mg ×4 at 0.5584 0.2733 0.7804; neighbours 4 O at 1.88–1.97 Å
Mg ×4 at 0.1546 0.7350 0.9905; neighbours 4 O at 1.91–1.99 Å
Mg ×4 at 0.9416 0.2203 0.7221; neighbours 4 O at 1.88–1.97 Å
Mg ×4 at 0.6546 0.2574 0.6641; neighbours 4 O at 1.91–1.99 Å
B ×4 at 0.3228 0.7338 0.0150; neighbours 3 O at 1.37 Å
B ×4 at 0.0801 0.2163 0.8856; neighbours 3 O at 1.35–1.40 Å
B ×4 at 0.1771 0.7753 0.1920; neighbours 3 O at 1.37 Å
B ×4 at 0.5801 0.7770 0.6945; neighbours 3 O at 1.35–1.39 Å
O ×4 at 0.3719 0.7375 0.1023; neighbours 1 B at 1.38 Å, 1 Mg at 1.88 Å, 4 Cs at 3.13–3.33 Å
O ×4 at 0.2497 0.7591 0.9924; neighbours 1 B at 1.37 Å, 1 Mg at 1.91 Å, 4 Cs at 3.13–3.29 Å
O ×4 at 0.8718 0.2319 0.7696; neighbours 1 B at 1.38 Å, 1 Mg at 1.88 Å, 4 Cs at 3.13–3.33 Å
O ×4 at 0.7495 0.2296 0.7574; neighbours 1 B at 1.37 Å, 1 Mg at 1.91 Å, 4 Cs at 3.11–3.30 Å
O ×4 at 0.6504 0.2050 0.5484; neighbours 1 B at 1.38 Å, 1 Mg at 1.91 Å, 4 Cs at 2.98–3.46 Å
O ×4 at 0.1498 0.7914 0.1015; neighbours 1 B at 1.38 Å, 1 Mg at 1.91 Å, 4 Cs at 3.00–3.52 Å
O ×4 at 0.9176 0.4306 0.6136; neighbours 1 B at 1.39 Å, 2 Mg at 1.96–1.99 Å, 2 Cs at 3.11–3.49 Å
O ×4 at 0.1188 0.3597 0.9594; neighbours 1 B at 1.35 Å, 1 Mg at 1.95 Å, 4 Cs at 3.09–3.72 Å
O ×4 at 0.6192 0.6335 0.6599; neighbours 1 B at 1.35 Å, 1 Mg at 1.95 Å, 4 Cs at 3.10–3.72 Å
O ×4 at 0.5821 0.0628 0.6956; neighbours 1 B at 1.39 Å, 2 Mg at 1.96–1.99 Å, 2 Cs at 3.11–3.50 Å
O ×4 at 0.5384 0.6490 0.7328; neighbours 1 B at 1.39 Å, 2 Mg at 1.96 Å, 3 Cs at 3.48–3.67 Å
O ×4 at 0.9615 0.8443 0.6945; neighbours 1 B at 1.40 Å, 2 Mg at 1.96 Å, 3 Cs at 3.49–3.66 Å
Volume 92.8 Å³ per formula unit, formation energy -16.41 eV per formula unit

### LiSr2TeO6
Space group P1 (No. 1), 20 atoms in the conventional cell
Cell: a = 5.675 Å, b = 5.681 Å, c = 7.843 Å, α = 89.88 °, β = 87.83 °, γ = 89.80 °
Sr ×1 at 0.5154 0.0048 0.2608; neighbours 12 O at 2.50–3.39 Å
Sr ×1 at 0.4889 0.9911 0.7504; neighbours 12 O at 2.63–3.15 Å
Sr ×1 at 0.0190 0.4919 0.2465; neighbours 12 O at 2.57–3.18 Å
Sr ×1 at 0.9821 0.4932 0.7455; neighbours 12 O at 2.53–3.32 Å
Li ×1 at 0.0054 0.0176 0.5024; neighbours 6 O at 1.99–2.23 Å
Li ×1 at 0.5024 0.5198 0.9925; neighbours 6 O at 1.96–2.36 Å
Te ×1 at 0.9859 0.9905 0.9902; neighbours 6 O at 1.87–1.98 Å
Te ×1 at 0.5102 0.4868 0.5092; neighbours 6 O at 1.87–1.96 Å
O ×1 at 0.0342 0.9825 0.2351; neighbours 1 Te at 1.95 Å, 1 Li at 2.11 Å, 4 Sr at 2.75–2.95 Å
O ×1 at 0.0130 0.0484 0.7554; neighbours 1 Te at 1.87 Å, 1 Li at 1.99 Å, 4 Sr at 2.53–3.16 Å
O ×1 at 0.4632 0.5686 0.2700; neighbours 1 Te at 1.96 Å, 1 Li at 2.20 Å, 4 Sr at 2.50–3.22 Å
O ×1 at 0.4953 0.4537 0.7470; neighbours 1 Te at 1.87 Å, 1 Li at 1.96 Å, 4 Sr at 2.63–3.05 Å
O ×1 at 0.2521 0.1958 0.0466; neighbours 1 Te at 1.98 Å, 1 Li at 2.36 Å, 4 Sr at 2.53–3.32 Å
O ×1 at 0.7260 0.7872 0.9931; neighbours 1 Te at 1.88 Å, 1 Li at 1.98 Å, 4 Sr at 2.64–3.12 Å
O ×1 at 0.7534 0.2695 0.4637; neighbours 1 Te at 1.87 Å, 1 Li at 2.05 Å, 4 Sr at 2.57–3.09 Å
O ×1 at 0.2603 0.7247 0.4963; neighbours 1 Te at 1.96 Å, 1 Li at 2.20 Å, 4 Sr at 2.77–2.86 Å
O ×1 at 0.7830 0.2559 0.0232; neighbours 1 Te at 1.91 Å, 1 Li at 2.20 Å, 4 Sr at 2.62–3.15 Å
O ×1 at 0.1963 0.7318 0.9636; neighbours 1 Te at 1.90 Å, 1 Li at 2.13 Å, 4 Sr at 2.53–3.39 Å
O ×1 at 0.2814 0.2500 0.4872; neighbours 1 Te at 1.89 Å, 1 Li at 2.05 Å, 4 Sr at 2.58–2.94 Å
O ×1 at 0.7324 0.7363 0.5214; neighbours 1 Te at 1.91 Å, 1 Li at 2.23 Å, 4 Sr at 2.65–2.99 Å
Volume 126.3 Å³ per formula unit, formation energy -22.21 eV per formula unit

### MgSbO3
Space group P2_1 (No. 4), 20 atoms in the conventional cell
Cell: a = 5.375 Å, b = 7.566 Å, c = 5.582 Å, β = 91.67 °
Mg ×2 at 0.4990 0.2061 0.0271; neighbours 6 O at 2.03–2.17 Å
Mg ×2 at 0.9989 0.2066 0.5022; neighbours 6 O at 2.00–2.36 Å
Sb ×2 at 0.5167 0.4609 0.5094; neighbours 3 O at 1.99–2.25 Å
Sb ×2 at 0.9999 0.4944 0.0441; neighbours 6 O at 1.91–2.20 Å
O ×2 at 0.7094 0.6056 0.2601; neighbours 2 Sb at 2.07–2.17 Å, 2 Mg at 2.07–2.16 Å
O ×2 at 0.8847 0.9523 0.6171; neighbours 2 Sb at 2.00–2.25 Å, 2 Mg at 2.08–2.12 Å
O ×2 at 0.8196 0.6085 0.7838; neighbours 1 Sb at 1.93 Å, 2 Mg at 2.04–2.17 Å
O ×2 at 0.1349 0.7656 0.1065; neighbours 2 Sb at 2.05–2.20 Å, 2 Mg at 2.17–2.36 Å
O ×2 at 0.6623 0.9522 0.0357; neighbours 1 Sb at 1.91 Å, 2 Mg at 2.08–2.11 Å
O ×2 at 0.6599 0.2478 0.3559; neighbours 1 Sb at 1.99 Å, 2 Mg at 2.00–2.03 Å
Volume 56.7 Å³ per formula unit, formation energy -10.34 eV per formula unit

### Y12Re5C15
Space group P-62m (No. 189), 32 atoms in the conventional cell
Cell: a = 10.693 Å, c = 5.052 Å
Y ×3 at 0.0000 0.2048 0.0000; neighbours 4 C at 2.51 Å, 4 Re at 3.20 Å, 9 Y at 3.49–3.96 Å
Y ×6 at 0.4562 0.1856 0.5000; neighbours 6 C at 2.34–2.91 Å, 3 Re at 3.09–3.22 Å, 9 Y at 3.44–3.80 Å
Y ×3 at 0.0000 0.5751 0.0000; neighbours 8 C at 2.55–2.81 Å, 4 Re at 3.19–3.86 Å, 11 Y at 3.73–3.96 Å
Re ×3 at 0.0000 0.8475 0.5000; neighbours 3 C at 1.93–2.05 Å, 2 Re at 2.82 Å, 8 Y at 3.09–3.86 Å
Re ×2 at 0.6667 0.3333 0.0000; neighbours 3 C at 1.90 Å, 9 Y at 3.19–3.22 Å
C ×3 at 0.0000 0.6667 0.5000; neighbours 1 C at 1.35 Å, 1 Re at 1.93 Å, 4 Y at 2.51–2.71 Å
C ×3 at 0.0000 0.2152 0.5000; neighbours 2 Re at 2.05 Å, 4 Y at 2.34–2.53 Å
C ×3 at 0.0000 0.5403 0.5000; neighbours 1 C at 1.35 Å, 6 Y at 2.55–2.91 Å
C ×6 at 0.4673 0.1913 0.0000; neighbours 1 Re at 1.90 Å, 5 Y at 2.51–2.81 Å
Volume 500.2 Å³ per formula unit, formation energy -15.00 eV per formula unit
Same arrangement of atoms: Y12Mn5C15, Er12Re5C15, Tb12Re5C15, Er12Mn5C15

---

Crystal structures (±0.03 eV/atom)

Na5Bi2C4AsO16
Space group P1 (No. 1), 112 atoms in the conventional cell
Cell: a = 9.544 Å, b = 10.036 Å, c = 17.651 Å, α = 102.65 °, β = 94.37 °, γ = 116.81 °
Na: neighbours 4 to 7 O at 2.16–3.04 Å
Bi: neighbours 5 to 8 O at 2.14–2.91 Å
As: neighbours 4 O at 1.66–1.74 Å
C: neighbours 3 O at 1.24–1.34 Å
O: neighbours 0 to 1 C at 1.24–1.34 Å, 0 to 4 Na at 2.16–3.04 Å, 0 to 2 Bi at 2.14–2.91 Å, 0 to 1 As at 1.66–1.74 Å
Volume 360.6 Å³ per formula unit, formation energy -1.663 eV/atom

Hg3N4Cl10O2
Space group P1 (No. 1), 38 atoms in the conventional cell
Cell: a = 7.153 Å, b = 10.513 Å, c = 13.986 Å, α = 105.03 °, β = 95.33 °, γ = 101.78 °
Hg ×1 at 0.8118 0.9373 0.5377; neighbours 5 Cl at 2.32–3.15 Å
Hg ×1 at 0.3858 0.1123 0.6146; neighbours 5 Cl at 2.32–3.10 Å
Hg ×1 at 0.7170 0.9085 0.0312; neighbours 5 Cl at 2.30–3.13 Å
Hg ×1 at 0.3428 0.1403 0.9598; neighbours 4 Cl at 2.30–3.09 Å
Hg ×1 at 0.4641 0.4008 0.4795; neighbours 4 Cl at 2.30–3.16 Å, 1 N at 2.74 Å
Hg ×1 at 0.4303 0.5281 0.9779; neighbours 4 Cl at 2.29–3.19 Å, 1 N at 2.78 Å
N ×1 at 0.8616 0.3496 0.2769; neighbours 1 Cl at 1.60 Å
N ×1 at 0.1361 0.4868 0.5199; neighbours 1 Cl at 1.59 Å, 1 Hg at 2.74 Å
N ×1 at 0.7725 0.4322 0.0504; neighbours 1 Cl at 1.60 Å
N ×1 at 0.1176 0.6474 0.9764; neighbours 1 Cl at 1.60 Å, 1 Hg at 2.78 Å
N ×1 at 0.6030 0.4808 0.2283; neighbours 1 O at 1.08 Å
N ×1 at 0.5120 0.7774 0.7505; neighbours 1 O at 1.10 Å
N ×1 at 0.1590 0.9928 0.2743
N ×1 at 0.9328 0.7133 0.7627
Cl ×1 at 0.5986 0.0101 0.4400; neighbours 2 Hg at 2.33–3.07 Å
Cl ×1 at 0.6276 0.0653 0.7126; neighbours 2 Hg at 2.32–3.02 Å
Cl ×1 at 0.4756 0.1138 0.1072; neighbours 2 Hg at 2.30–3.07 Å
Cl ×1 at 0.3724 0.8653 0.8796; neighbours 2 Hg at 2.88–2.98 Å
Cl ×1 at 0.5917 0.6727 0.4817; neighbours 2 Hg at 2.77–2.81 Å
Cl ×1 at 0.1540 0.1611 0.5116; neighbours 3 Hg at 2.32–3.16 Å
Cl ×1 at 0.6043 0.8044 0.1481; neighbours 2 Hg at 2.31–3.17 Å
Cl ×1 at 0.2577 0.2289 0.8328; neighbours 2 Hg at 2.30–3.19 Å
Cl ×1 at 0.0672 0.9004 0.6337; neighbours 2 Hg at 2.32–2.93 Å
Cl ×1 at 0.9057 0.0134 0.9360; neighbours 2 Hg at 2.30–3.09 Å
Cl ×1 at 0.2334 0.6952 0.3474; neighbours 1 O at 1.57 Å
Cl ×1 at 0.0087 0.4129 0.7245; neighbours 1 O at 1.57 Å
Cl ×1 at 0.3575 0.3396 0.3092; neighbours 1 Hg at 2.31 Å
Cl ×1 at 0.5733 0.4153 0.6430; neighbours 2 Hg at 2.30–3.10 Å
Cl ×1 at 0.2782 0.4401 0.0931; neighbours 1 Hg at 2.31 Å
Cl ×1 at 0.6446 0.6151 0.8863; neighbours 2 Hg at 2.29–3.13 Å
Cl ×1 at 0.9616 0.5584 0.5127; neighbours 1 N at 1.59 Å
Cl ×1 at 0.8301 0.2229 0.3216; neighbours 1 N at 1.60 Å
Cl ×1 at 0.0985 0.7615 0.0733; neighbours 1 N at 1.60 Å
Cl ×1 at 0.8127 0.3297 0.9527; neighbours 1 N at 1.60 Å
O ×1 at 0.6492 0.5863 0.2696; neighbours 1 N at 1.08 Å
O ×1 at 0.4052 0.7117 0.6864; neighbours 1 N at 1.10 Å
O ×1 at 0.0314 0.6645 0.2814; neighbours 1 Cl at 1.57 Å
O ×1 at 0.2140 0.5036 0.7756; neighbours 1 Cl at 1.57 Å
Volume 491.3 Å³ per formula unit, formation energy 0.304 eV/atom